Relaxed crystal structure (computed, machine-learned potential, ±0.05 eV per atom)

Pr7Pd3
Space group P6_3mc (No. 186), 20 atoms in the conventional cell
Cell: a = 10.124 Å, c = 6.336 Å
Pr ×2 at 0.6667 0.3333 0.5570; neighbours 3 Pd at 2.96 Å, 12 Pr at 3.60–3.94 Å
Pr ×6 at 0.8747 0.7494 0.7582; neighbours 4 Pd at 2.95–3.68 Å, 11 Pr at 3.67–3.86 Å
Pr ×6 at 0.4615 0.9230 0.5469; neighbours 4 Pd at 2.92–3.53 Å, 11 Pr at 3.44–3.94 Å
Pd ×6 at 0.1896 0.3791 0.8116; neighbours 9 Pr at 2.92–3.68 Å
Volume 281.2 Å³ per formula unit, formation energy -5.04 eV per formula unit